# Crystal structure (computed, from a machine-learned potential, ±0.03 eV per atom)

LiMn2F5
Space group C2/c (No. 15), 64 atoms in the conventional cell
Cell: a = 13.827 Å, b = 6.613 Å, c = 10.049 Å, β = 118.09 °
Li ×8 at 0.8196 0.8791 0.6830
Mn ×8 at 0.6405 0.1391 0.3560
Mn ×8 at 0.9213 0.1838 0.9812
F ×8 at 0.4362 0.4425 0.8586
F ×8 at 0.6890 0.4250 0.4614
F ×8 at 0.6339 0.8330 0.3909
F ×8 at 0.7888 0.2839 0.7811
F ×8 at 0.5031 0.1451 0.1214
Volume 101.3 Å³ per formula unit, formation energy -23.84 eV per formula unit